NiHf3O6F6 polymorphs (computed, machine-learned potential, ±2 kcal/mol)

A) P1, 222.7 Å³ per formula unit, energy above the lowest 0.0 kcal/mol; a = 5.622 Å, b = 6.627 Å, c = 7.213 Å, α = 63.6 °, β = 76.7 °, γ = 68.1 °
   Hf: 3 to 4 O at 1.88–2.39 Å, 3 to 5 F at 2.04–2.20 Å
   Ni: 3 O at 1.78–1.98 Å
   O: 0 to 1 Ni at 1.78–1.98 Å, 1 to 2 Hf at 1.88–2.39 Å, 0 to 1 O at 1.48 Å
   F: 2 Hf at 2.04–2.20 Å

B) P1, 215.4 Å³ per formula unit, energy above the lowest 14.2 kcal/mol; a = 5.772 Å, b = 6.620 Å, c = 6.822 Å, α = 112.6 °, β = 105.5 °, γ = 103.2 °
   Hf: 2 to 4 O at 1.91–2.26 Å, 2 to 5 F at 1.90–2.21 Å
   Ni: 6 O at 1.80–1.92 Å
   O: 1 Ni at 1.80–1.92 Å, 1 to 2 Hf at 1.91–2.26 Å
   F: 1 to 2 Hf at 1.90–2.21 Å

* * *

Crystal structures (±3 kJ/mol per atom)

### HfO2
Space group Pca2_1 (No. 29), 12 atoms in the conventional cell
Cell: a = 5.229 Å, b = 5.022 Å, c = 5.049 Å
Hf ×4 at 0.0326 0.7674 0.2412; neighbours 7 O at 2.03–2.23 Å
O ×4 at 0.3674 0.5715 0.3798; neighbours 3 Hf at 2.03–2.14 Å
O ×4 at 0.7348 0.9604 0.4920; neighbours 4 Hf at 2.12–2.23 Å
Volume 33.1 Å³ per formula unit, formation energy -1118 kJ/mol

---

### HfP2O9
Space group P2_1/c (No. 14), 48 atoms in the conventional cell
Cell: a = 9.122 Å, b = 5.377 Å, c = 15.976 Å, β = 112.25 °
Hf ×4 at 0.2590 0.7642 0.5145; neighbours 6 O at 2.03–2.08 Å
P ×4 at 0.4910 0.2558 0.6089; neighbours 4 O at 1.50–1.65 Å
P ×4 at 0.9668 0.7361 0.6032; neighbours 4 O at 1.51–1.59 Å
O ×4 at 0.5964 0.2788 0.5565; neighbours 1 P at 1.50 Å, 1 Hf at 2.05 Å
O ×4 at 0.4205 0.0005 0.6038; neighbours 1 P at 1.50 Å, 1 Hf at 2.06 Å
O ×4 at 0.3707 0.4610 0.5898; neighbours 1 P at 1.50 Å, 1 Hf at 2.05 Å
O ×4 at 0.6060 0.2787 0.7172; neighbours 1 O at 1.34 Å, 1 P at 1.65 Å
O ×4 at 0.8437 0.9380 0.5669; neighbours 1 P at 1.51 Å, 1 Hf at 2.05 Å
O ×4 at 0.9045 0.4765 0.5746; neighbours 1 P at 1.51 Å, 1 Hf at 2.08 Å
O ×4 at 0.0127 0.7059 0.7088; neighbours 1 P at 1.59 Å
O ×4 at 0.1111 0.7959 0.5821; neighbours 1 P at 1.51 Å, 1 Hf at 2.03 Å
O ×4 at 0.3213 0.0004 0.7714; neighbours 1 O at 1.34 Å
Volume 181.3 Å³ per formula unit, formation energy -2552 kJ/mol

---

### HfP2O7
Space group Pa-3 (No. 205), 40 atoms in the conventional cell
Cell: a = 8.399 Å
Hf ×4 at 0.5000 0.5000 0.5000; neighbours 6 O at 2.04 Å
P ×8 at 0.6076 0.3924 0.8924; neighbours 4 O at 1.50–1.57 Å
O ×4 at 0.5000 0.5000 0.0000; neighbours 2 P at 1.57 Å
O ×24 at 0.5569 0.2230 0.9205; neighbours 1 P at 1.50 Å, 1 Hf at 2.04 Å
Volume 148.1 Å³ per formula unit, formation energy -2869 kJ/mol

---

### Hf2P2O9
Space group C2/m (No. 12), 52 atoms in the conventional cell
Cell: a = 13.617 Å, b = 6.580 Å, c = 9.992 Å, β = 131.58 °
Hf ×4 at 0.6839 0.0000 0.1347; neighbours 7 O at 2.04–2.30 Å
Hf ×4 at 0.4429 0.5000 0.5980; neighbours 6 O at 2.00–2.14 Å
P ×4 at 0.5924 0.0000 0.3371; neighbours 4 O at 1.50–1.56 Å
P ×4 at 0.6704 0.5000 0.0453; neighbours 4 O at 1.52 Å
O ×4 at 0.5154 0.0000 0.1334; neighbours 1 P at 1.55 Å, 2 Hf at 2.21–2.28 Å
O ×4 at 0.2740 0.0000 0.0273; neighbours 1 P at 1.54 Å, 1 Hf at 2.05 Å
O ×4 at 0.7331 0.0000 0.4040; neighbours 1 P at 1.56 Å, 2 Hf at 2.14–2.30 Å
O ×8 at 0.3147 0.3102 0.8551; neighbours 1 P at 1.52 Å, 1 Hf at 2.04 Å
O ×8 at 0.4305 0.8110 0.6025; neighbours 1 P at 1.50 Å, 1 Hf at 2.06 Å
O ×4 at 0.1144 0.0000 0.6566; neighbours 3 Hf at 2.00–2.11 Å
O ×4 at 0.5331 0.5000 0.8587; neighbours 1 P at 1.53 Å, 1 Hf at 2.01 Å
Volume 167.4 Å³ per formula unit, formation energy -4039 kJ/mol

---

### Hf2P2O9
Space group Cmce (No. 64), 52 atoms in the conventional cell
Cell: a = 6.586 Å, b = 8.638 Å, c = 11.831 Å
Hf ×8 at 0.0000 0.2937 0.0617; neighbours 7 O at 1.93–2.26 Å
P ×8 at 0.0000 0.3932 0.3526; neighbours 4 O at 1.50–1.56 Å
O ×16 at 0.8240 0.6912 0.5847; neighbours 1 P at 1.56 Å, 2 Hf at 2.16–2.26 Å
O ×4 at 0.0000 0.0000 0.5000; neighbours 2 Hf at 1.93 Å
O ×8 at 0.0000 0.6391 0.7719; neighbours 1 P at 1.50 Å, 1 Hf at 2.05 Å
O ×8 at 0.0000 0.9364 0.8769; neighbours 1 P at 1.50 Å, 1 Hf at 2.12 Å
Volume 168.3 Å³ per formula unit, formation energy -4035 kJ/mol

---

### Hf2P2SO12
Space group Cc (No. 9), 68 atoms in the conventional cell
Cell: a = 15.329 Å, b = 8.817 Å, c = 9.125 Å, β = 124.48 °
Hf ×4 at 0.1105 0.2516 0.0738; neighbours 6 O at 2.01–2.12 Å
Hf ×4 at 0.3931 0.2600 0.9260; neighbours 6 O at 1.98–2.19 Å
P ×4 at 0.5018 0.4659 0.7502; neighbours 4 O at 1.52 Å
P ×4 at 0.1419 0.3924 0.7519; neighbours 4 O at 1.52 Å
S ×4 at 0.3577 0.8949 0.7483; neighbours 4 O at 1.46 Å
O ×4 at 0.5703 0.5667 0.9114; neighbours 1 P at 1.52 Å, 1 Hf at 2.05 Å
O ×4 at 0.4524 0.8286 0.9044; neighbours 1 S at 1.46 Å, 1 Hf at 2.12 Å
O ×4 at 0.6436 0.8660 0.9186; neighbours 1 P at 1.53 Å, 1 Hf at 2.02 Å
O ×4 at 0.9282 0.9363 0.0867; neighbours 1 P at 1.53 Å, 1 Hf at 1.99 Å
O ×4 at 0.0407 0.6735 0.0907; neighbours 1 P at 1.52 Å, 1 Hf at 2.03 Å
O ×4 at 0.8546 0.6310 0.0879; neighbours 1 S at 1.46 Å, 1 Hf at 2.19 Å
O ×4 at 0.0706 0.1326 0.2180; neighbours 1 P at 1.52 Å, 1 Hf at 2.03 Å
O ×4 at 0.1450 0.4374 0.2254; neighbours 1 P at 1.53 Å, 1 Hf at 2.01 Å
O ×4 at 0.2665 0.1766 0.2334; neighbours 1 S at 1.47 Å, 1 Hf at 2.08 Å
O ×4 at 0.4315 0.3644 0.7780; neighbours 1 P at 1.53 Å, 1 Hf at 1.98 Å
O ×4 at 0.3540 0.0577 0.7720; neighbours 1 S at 1.46 Å, 1 Hf at 2.14 Å
O ×4 at 0.2377 0.3158 0.7735; neighbours 1 P at 1.53 Å, 1 Hf at 2.02 Å
Volume 254.2 Å³ per formula unit, formation energy -4638 kJ/mol

* * *

Lowest-energy products of mixtures of solids, 0 K

HfO2 + Ru: no products of lower energy found
2 TiBr4 + 2 Zr ⟶ 2 TiBr2 + ZrBr + ZrBr3   -92 ± 5 kcal/mol
ZrF4 + Pb: no products of lower energy found
Ga2O3 + UO3: no products of lower energy found
OsCl4 + 4 Rb ⟶ Os + 4 RbCl   -359 ± 4 kcal/mol
Ir2S3 + 2 Tm ⟶ 2 Ir + Tm2S3   -221 ± 6 kcal/mol
TaBr5 + HoBr3: no products of lower energy found
40 ZrS2 + 40 Th ⟶ 13 Th2S3 + 14 ThS + Zr40S27   -2155 ± 80 kcal/mol

* * *

Bond lengths by coordination number

- Hf(IV)–O: neighbours 6, average length, median 2.07 Å, average length, middle 80% 2.05–2.10 Å, crystals 190, example Ba4Hf3O10
- Ta(IV)–O: neighbours 6, average length, median 2.03 Å, average length, middle 80% 2.01–2.06 Å, crystals 12, example K2Ta2O5
- W(IV)–O: neighbours 6, average length, median 2.02 Å, average length, middle 80% 1.98–2.06 Å, crystals 61, example SrWO3
- Re(IV)–O: neighbours 6, average length, median 2.01 Å, average length, middle 80% 1.96–2.06 Å, crystals 5, example BaReO3
- Os(IV)–O: neighbours 6, average length, median 1.98 Å, average length, middle 80% 1.94–2.03 Å, crystals 10, example SrOsO3
- Ir(IV)–O: neighbours 6, average length, median 2.02 Å, average length, middle 80% 1.98–2.04 Å, crystals 39, example SrIrO3
- Pt(IV)–O: neighbours 6, average length, median 2.02 Å, average length, middle 80% 1.99–2.06 Å, crystals 39, example Ca4PtO6

* * *

bond      neighbours  average length, median (Å)  average length, middle 80% (Å)  crystals  example
Hf(II)–O  6           2.18                        2.13–2.25                       14        Mg14CdHfO16

* * *

Lowest-energy products of mixtures of solids, 0 K

HfO2 + K: no products of lower energy found
Co2S3 + 2 Tm -> 2 Co + Tm2S3   -213 ± 6 kcal/mol
Ga2S3 + 2 Al -> 2 Ga + Al2S3   -53 ± 6 kcal/mol
3 Ta2O5 + 10 Er -> 6 Ta + 5 Er2O3   -784 ± 14 kcal/mol
PbO2 + Tc2O7: no products of lower energy found
GdBr3 + ThBr4: no products of lower energy found
Mn3N2 + PmN: no products of lower energy found
Cr2Se3 + 3 Sr -> 2 Cr + 3 SrSe   -246 ± 7 kcal/mol
PmI3 + Sc: no products of lower energy found
HfI4 + TlI: no products of lower energy found

* * *

HfO2 + Ag2O: no products of lower energy found
TiF4 + 4 Cs -> Ti + 4 CsF   -549 ± 17 kJ/mol
3 YCl3 + 3 Sm -> Y + 3 SmCl2 + Y2Cl3   -398 ± 30 kJ/mol
TlBr3 + CsBr -> CsTlBr4   -49 ± 4 kJ/mol

* * *

HfO2 + Tl2O3: no products of lower energy found
SmF3 + YbF3: no products of lower energy found
RuCl3 + 3 Ag ⟶ Ru + 3 AgCl   -125 ± 13 kJ/mol
LiI + CrI3: no products of lower energy found